## Relaxed crystal structure (computed, ±0.05 eV/atom)

Cr3N2
Space group I2_13 (No. 199), 80 atoms in the conventional cell
Cell: a = 9.177 Å
Cr ×24 at 0.8625 0.4070 0.3557; neighbours 4 N at 1.95–1.99 Å, 3 Cr at 2.58–2.60 Å
Cr ×24 at 0.4167 0.8600 0.1319; neighbours 4 N at 1.96–2.04 Å, 3 Cr at 2.53–2.60 Å
N ×8 at 0.9948 0.5052 0.4948; neighbours 6 Cr at 1.97 Å
N ×12 at 0.7038 0.5000 0.2500; neighbours 6 Cr at 1.95–2.01 Å
N ×12 at 0.2053 0.5000 0.2500; neighbours 6 Cr at 1.96–2.04 Å
Volume 48.3 Å³ per formula unit, formation energy -0.326 eV/atom